## Relaxed crystal structures (computed, machine-learned potential, ±3 kJ/mol per atom)

Cu4Se3O10
Space group P2_1/c (No. 14), 272 atoms in the conventional cell
Cell: a = 17.666 Å, b = 13.431 Å, c = 15.898 Å, β = 90.80 °
Cu: neighbours 4 to 5 O at 1.89–2.42 Å
Se: neighbours 3 O at 1.65–1.74 Å
O: neighbours 1 to 4 Cu at 1.89–2.42 Å, 0 to 1 Se at 1.65–1.74 Å
Volume 235.7 Å³ per formula unit, formation energy -1466 kJ/mol

---

Cu2SeO4
Space group P2_1/c (No. 14), 28 atoms in the conventional cell
Cell: a = 6.952 Å, b = 5.916 Å, c = 10.697 Å, β = 128.13 °
Cu ×4; neighbours 6 O at 1.95–2.47 Å
Cu ×2; neighbours 4 O at 1.93–1.95 Å
Cu ×2; neighbours 4 O at 1.92–1.95 Å
Se ×4; neighbours 3 O at 1.69–1.72 Å
O ×4; neighbours 1 Se at 1.69 Å, 2 Cu at 1.93–2.47 Å
O ×4; neighbours 1 Se at 1.72 Å, 2 Cu at 1.96–2.01 Å
O ×4; neighbours 4 Cu at 1.92–1.96 Å
O ×4; neighbours 1 Se at 1.70 Å, 2 Cu at 1.95–2.40 Å
Volume 86.5 Å³ per formula unit, formation energy -600 kJ/mol

---

CuSeO4
Space group Pnma (No. 62), 24 atoms in the conventional cell
Cell: a = 8.776 Å, b = 6.734 Å, c = 4.940 Å
Cu ×4; neighbours 6 O at 1.92–2.34 Å
Se ×4; neighbours 4 O at 1.62–1.68 Å
O ×4; neighbours 1 Se at 1.62 Å, 2 Cu at 2.34 Å
O ×8; neighbours 1 Se at 1.63 Å, 1 Cu at 1.92 Å
O ×4; neighbours 1 Se at 1.68 Å, 2 Cu at 2.04 Å
Volume 73.0 Å³ per formula unit, formation energy -478 kJ/mol

---

Cu2SeO4
Space group P2_13 (No. 198), 56 atoms in the conventional cell
Cell: a = 8.887 Å
Cu ×12; neighbours 5 O at 1.92–2.28 Å
Cu ×4; neighbours 5 O at 1.91–2.08 Å
Se ×4; neighbours 3 O at 1.70 Å
Se ×4; neighbours 3 O at 1.70 Å
O ×4; neighbours 4 Cu at 1.92 Å
O ×12; neighbours 1 Se at 1.70 Å, 2 Cu at 1.97–2.28 Å
O ×4; neighbours 4 Cu at 1.91–1.96 Å
O ×12; neighbours 1 Se at 1.70 Å, 2 Cu at 2.01–2.08 Å
Volume 87.7 Å³ per formula unit, formation energy -597 kJ/mol

---

CuSeO4
Space group C2/c (No. 15), 24 atoms in the conventional cell
Cell: a = 5.517 Å, b = 7.893 Å, c = 6.698 Å, β = 97.01 °
Cu ×4; neighbours 6 O at 1.94–2.43 Å
Se ×4; neighbours 4 O at 1.63–1.65 Å
O ×8; neighbours 1 Se at 1.63 Å, 1 Cu at 1.94 Å
O ×8; neighbours 1 Se at 1.65 Å, 2 Cu at 1.98–2.43 Å
Volume 72.4 Å³ per formula unit, formation energy -476 kJ/mol

---

CuSe2O5
Space group C2/c (No. 15), 32 atoms in the conventional cell
Cell: a = 12.289 Å, b = 4.900 Å, c = 7.801 Å, β = 111.90 °
Cu ×4; neighbours 4 O at 1.93 Å
Se ×8; neighbours 3 O at 1.66–1.82 Å
O ×8; neighbours 1 Se at 1.67 Å, 1 Cu at 1.94 Å
O ×8; neighbours 1 Se at 1.66 Å, 1 Cu at 1.93 Å
O ×4; neighbours 2 Se at 1.82 Å
Volume 109.0 Å³ per formula unit, formation energy -681 kJ/mol